Relaxed crystal structures (calculated, machine-learned potential, ±1.2 kcal/mol per atom)

### RuGe2C4Cl6O4
Space group P2_1/c (No. 14), 34 atoms in the conventional cell
Cell: a = 8.177 Å, b = 9.899 Å, c = 11.583 Å, β = 129.62 °
Ge ×4 at 0.2707 0.3297 0.4902; neighbours 3 Cl at 2.16 Å, 1 Ru at 2.47 Å
Ru ×2 at 0.5000 0.5000 0.5000; neighbours 4 C at 1.97 Å, 2 Ge at 2.47 Å
C ×4 at 0.2863 0.5231 0.2806; neighbours 1 O at 1.13 Å, 1 Ru at 1.97 Å
C ×4 at 0.6365 0.3595 0.4658; neighbours 1 O at 1.13 Å, 1 Ru at 1.98 Å
Cl ×4 at 0.3667 0.1215 0.5173; neighbours 1 Ge at 2.16 Å
Cl ×4 at 0.2377 0.3539 0.6604; neighbours 1 Ge at 2.17 Å
Cl ×4 at 0.9452 0.3334 0.2834; neighbours 1 Ge at 2.17 Å
O ×4 at 0.1660 0.5342 0.1551; neighbours 1 C at 1.13 Å
O ×4 at 0.7117 0.2803 0.4430; neighbours 1 C at 1.13 Å
Volume 361.1 Å³ per formula unit, formation energy -380 kcal/mol

---

### Hg2H2C2NCl5
Space group P2_1/c (No. 14), 48 atoms in the conventional cell
Cell: a = 10.248 Å, b = 6.568 Å, c = 18.448 Å, β = 122.69 °
Hg ×4 at 0.4510 0.5138 0.9206; neighbours 2 Cl at 2.38–3.19 Å, 1 Hg at 2.54 Å
Hg ×4 at 0.6840 0.9448 0.2521; neighbours 1 C at 2.04 Å, 1 Cl at 2.29 Å
H ×4 at 0.9438 0.1415 0.8909; neighbours 1 C at 1.07 Å
H ×4 at 0.0789 0.6166 0.8562; neighbours 1 Cl at 1.32 Å
C ×4 at 1.0000 0.0081 0.8875; neighbours 1 H at 1.07 Å, 1 N at 1.15 Å
C ×4 at 0.7734 0.9253 0.3810; neighbours 2 Cl at 1.72 Å, 1 Hg at 2.04 Å
N ×4 at 0.0610 0.8645 0.8843; neighbours 1 C at 1.15 Å
Cl ×4 at 0.6285 0.0429 0.7264; neighbours 1 Hg at 2.38 Å
Cl ×4 at 0.0779 0.0710 0.3304; neighbours 1 H at 1.32 Å
Cl ×4 at 0.8005 0.3585 0.9400; neighbours 1 C at 1.72 Å
Cl ×4 at 0.2550 0.2108 0.0756; neighbours 1 C at 1.72 Å
Cl ×4 at 0.4065 0.4662 0.3916; neighbours 2 Hg at 2.29–3.19 Å
Volume 261.3 Å³ per formula unit, formation energy -32 kcal/mol

---

### HgH16C6N4Cl2
Space group C2/c (No. 15), 116 atoms in the conventional cell
Cell: a = 8.527 Å, b = 8.942 Å, c = 16.255 Å, β = 93.89 °
Hg ×4 at 0.5000 0.6857 0.2500; neighbours 2 C at 2.05 Å, 2 Cl at 2.87 Å
H ×8 at 0.5991 0.3316 0.1591; neighbours 1 N at 1.04 Å
H ×8 at 0.4076 0.3449 0.1399; neighbours 1 N at 1.03 Å
H ×8 at 0.5263 0.3394 0.0604; neighbours 1 N at 1.03 Å
H ×8 at 0.3494 0.9635 0.0566; neighbours 1 C at 1.09 Å
H ×8 at 0.4769 0.0954 0.1785; neighbours 1 C at 1.09 Å
H ×8 at 0.6056 0.0894 0.0983; neighbours 1 C at 1.09 Å
H ×8 at 0.3738 0.1233 0.9947; neighbours 1 C at 1.09 Å
H ×8 at 0.2473 0.1294 0.0768; neighbours 1 C at 1.09 Å
C ×8 at 0.4523 0.6642 0.1254; neighbours 1 N at 1.16 Å, 1 Hg at 2.05 Å
C ×8 at 0.4937 0.1328 0.1160; neighbours 2 H at 1.09 Å, 1 N at 1.49 Å, 1 C at 1.51 Å
C ×8 at 0.3579 0.0851 0.0573; neighbours 3 H at 1.09 Å, 1 C at 1.51 Å
N ×8 at 0.4255 0.6505 0.0549; neighbours 1 C at 1.16 Å
N ×8 at 0.5074 0.2986 0.1181; neighbours 3 H at 1.03 Å, 1 C at 1.49 Å
Cl ×8 at 0.2528 0.9001 0.2618; neighbours 1 Hg at 2.87 Å
Volume 309.1 Å³ per formula unit, formation energy -156 kcal/mol

---

### HgH2C6N2Cl4
Space group P1 (No. 1), 60 atoms in the conventional cell
Cell: a = 5.515 Å, b = 11.523 Å, c = 17.385 Å, α = 92.59 °, β = 95.47 °, γ = 90.63 °
Hg ×1 at 0.7865 0.0842 0.9809; neighbours 1 C at 2.05 Å, 2 Cl at 2.27–2.78 Å
Hg ×1 at 0.7388 0.2751 0.4556; neighbours 1 C at 2.02 Å, 2 Cl at 2.29–3.24 Å
Hg ×1 at 0.7214 0.7128 0.9933; neighbours 1 C at 2.03 Å, 2 Cl at 2.30–3.11 Å
Hg ×1 at 0.5430 0.7750 0.5363; neighbours 1 C at 2.01 Å, 2 Cl at 2.27–3.23 Å
H ×1 at 0.1608 0.4914 0.0426; neighbours 1 N at 1.02 Å
H ×1 at 0.1175 0.9011 0.5404; neighbours 1 N at 1.02 Å
H ×1 at 0.3540 0.2874 0.9414; neighbours 1 N at 1.06 Å
H ×1 at 0.2030 0.1201 0.4730; neighbours 1 N at 1.02 Å
H ×1 at 0.3754 0.3680 0.6627; neighbours 1 N at 1.02 Å
H ×1 at 0.7316 0.1815 0.2400; neighbours 1 N at 1.02 Å
H ×1 at 0.5085 0.6675 0.2903; neighbours 1 N at 1.02 Å
H ×1 at 0.4168 0.9535 0.8087; neighbours 1 N at 1.02 Å
C ×1 at 0.9825 0.6467 0.0682; neighbours 1 C at 1.36 Å, 1 N at 1.47 Å, 1 Hg at 2.03 Å
C ×1 at 0.8219 0.8564 0.6009; neighbours 1 C at 1.36 Å, 1 N at 1.47 Å, 1 Hg at 2.01 Å
C ×1 at 0.6267 0.1829 0.8957; neighbours 1 N at 1.30 Å, 1 C at 1.54 Å, 1 Hg at 2.05 Å
C ×1 at 0.4309 0.2022 0.4013; neighbours 1 C at 1.36 Å, 1 N at 1.47 Å, 1 Hg at 2.02 Å
C ×1 at 0.0439 0.6684 0.1450; neighbours 2 C at 1.36–1.45 Å, 1 Cl at 1.70 Å
C ×1 at 0.9003 0.8685 0.6773; neighbours 2 C at 1.36–1.46 Å, 1 Cl at 1.69 Å
C ×1 at 0.6537 0.1986 0.8094; neighbours 3 C at 1.48–1.54 Å, 1 Cl at 1.75 Å
C ×1 at 0.2916 0.2143 0.3335; neighbours 2 C at 1.36–1.45 Å, 1 Cl at 1.69 Å
C ×1 at 0.2556 0.5952 0.1419; neighbours 2 C at 1.33–1.45 Å, 1 N at 1.46 Å
C ×1 at 0.1002 0.9431 0.6594; neighbours 2 C at 1.33–1.46 Å, 1 N at 1.46 Å
C ×1 at 0.4890 0.3021 0.8216; neighbours 2 C at 1.33–1.53 Å, 1 N at 1.42 Å
C ×1 at 0.1281 0.1227 0.3529; neighbours 2 C at 1.33–1.45 Å, 1 N at 1.46 Å
C ×1 at 0.2292 0.4857 0.7943; neighbours 2 C at 1.35–1.46 Å, 1 Cl at 1.68 Å
C ×1 at 0.7490 0.9794 0.3247; neighbours 2 C at 1.36–1.46 Å, 1 Cl at 1.70 Å
C ×1 at 0.6496 0.4858 0.1931; neighbours 2 C at 1.35–1.46 Å, 1 Cl at 1.69 Å
C ×1 at 0.4733 0.0855 0.6819; neighbours 2 C at 1.35–1.46 Å, 1 Cl at 1.69 Å
C ×1 at 0.3968 0.3907 0.7831; neighbours 2 C at 1.33–1.46 Å, 1 N at 1.46 Å
C ×1 at 0.9254 0.0726 0.3183; neighbours 2 C at 1.33–1.46 Å, 1 N at 1.46 Å
C ×1 at 0.4344 0.5583 0.1911; neighbours 2 C at 1.33–1.46 Å, 1 N at 1.47 Å
C ×1 at 0.2874 0.0014 0.6974; neighbours 2 C at 1.33–1.46 Å, 1 N at 1.46 Å
C ×1 at 0.2557 0.5148 0.7211; neighbours 1 C at 1.35 Å, 1 N at 1.45 Å, 1 Cl at 1.67 Å
C ×1 at 0.6329 0.0100 0.2563; neighbours 1 C at 1.36 Å, 1 N at 1.43 Å, 1 Cl at 1.67 Å
C ×1 at 0.6906 0.5145 0.2696; neighbours 1 C at 1.35 Å, 1 N at 1.44 Å, 1 Cl at 1.68 Å
C ×1 at 0.5279 0.1048 0.7590; neighbours 2 C at 1.35–1.48 Å, 1 N at 1.45 Å
N ×1 at 0.2004 0.5766 0.0584; neighbours 1 H at 1.02 Å, 2 C at 1.46–1.47 Å
N ×1 at 0.0063 0.9373 0.5780; neighbours 1 H at 1.02 Å, 2 C at 1.46 Å
N ×1 at 0.4710 0.2670 0.8980; neighbours 1 H at 1.06 Å, 2 C at 1.30–1.42 Å
N ×1 at 0.2841 0.1039 0.4234; neighbours 1 H at 1.02 Å, 2 C at 1.46–1.47 Å
N ×1 at 0.4347 0.4273 0.7060; neighbours 1 H at 1.02 Å, 2 C at 1.45 Å
N ×1 at 0.8023 0.1004 0.2435; neighbours 1 H at 1.02 Å, 2 C at 1.43–1.46 Å
N ×1 at 0.4750 0.5820 0.2749; neighbours 1 H at 1.02 Å, 2 C at 1.44–1.47 Å
N ×1 at 0.3469 0.0233 0.7805; neighbours 1 H at 1.02 Å, 2 C at 1.45 Å
Cl ×1 at 0.7667 0.3895 0.1310; neighbours 1 C at 1.69 Å
Cl ×1 at 0.5386 0.1542 0.6022; neighbours 1 C at 1.69 Å, 1 Hg at 3.24 Å
Cl ×1 at 0.0856 0.5368 0.8698; neighbours 1 C at 1.68 Å
Cl ×1 at 0.7438 0.8611 0.3793; neighbours 1 C at 1.70 Å, 1 Hg at 3.23 Å
Cl ×1 at 0.1215 0.2659 0.0158; neighbours 1 Hg at 2.78 Å
Cl ×1 at 0.0774 0.3565 0.5250; neighbours 1 Hg at 2.29 Å
Cl ×1 at 0.4380 0.7992 0.9093; neighbours 1 Hg at 2.30 Å
Cl ×1 at 0.2188 0.6868 0.4660; neighbours 1 Hg at 2.27 Å
Cl ×1 at 0.3941 0.9643 0.1957; neighbours 1 C at 1.67 Å
Cl ×1 at 0.1520 0.6161 0.6609; neighbours 1 C at 1.67 Å
Cl ×1 at 0.9225 0.9501 0.0659; neighbours 2 Hg at 2.27–3.11 Å
Cl ×1 at 0.8933 0.4810 0.3436; neighbours 1 C at 1.68 Å
Cl ×1 at 0.3124 0.2858 0.2515; neighbours 1 C at 1.69 Å
Cl ×1 at 0.9447 0.2298 0.7831; neighbours 1 C at 1.75 Å
Cl ×1 at 0.7954 0.8269 0.7604; neighbours 1 C at 1.69 Å
Cl ×1 at 0.9408 0.7560 0.2154; neighbours 1 C at 1.70 Å
Volume 274.6 Å³ per formula unit, formation energy 84 kcal/mol

---

### Hg2H8C2NCl5
Space group P2_1/c (No. 14), 72 atoms in the conventional cell
Cell: a = 10.296 Å, b = 6.838 Å, c = 16.984 Å, β = 112.99 °
Hg ×4 at 0.4989 0.8826 0.3515; neighbours 4 Cl at 2.36–2.77 Å
Hg ×4 at 0.3393 0.3748 0.4060; neighbours 6 Cl at 2.34–3.10 Å
H ×4 at 0.9468 0.2681 0.3200; neighbours 1 N at 1.02 Å
H ×4 at 0.8036 0.1312 0.2958; neighbours 1 N at 1.03 Å
H ×4 at 0.9280 0.8911 0.3984; neighbours 1 C at 1.09 Å
H ×4 at 0.0836 0.0386 0.4282; neighbours 1 C at 1.09 Å
H ×4 at 0.0089 0.9330 0.3244; neighbours 1 C at 1.08 Å
H ×4 at 0.9610 0.3201 0.4615; neighbours 1 C at 1.09 Å
H ×4 at 0.8079 0.1702 0.4365; neighbours 1 C at 1.09 Å
H ×4 at 0.7956 0.3974 0.3828; neighbours 1 C at 1.09 Å
C ×4 at 0.9862 0.9951 0.3764; neighbours 3 H at 1.08 Å, 1 N at 1.48 Å
C ×4 at 0.8628 0.2724 0.4113; neighbours 3 H at 1.09 Å, 1 N at 1.48 Å
N ×4 at 0.8968 0.1711 0.3446; neighbours 2 H at 1.02 Å, 2 C at 1.48 Å
Cl ×4 at 0.2709 0.0227 0.2980; neighbours 2 Hg at 2.36–2.94 Å
Cl ×4 at 0.7243 0.7698 0.4429; neighbours 2 Hg at 2.36–3.05 Å
Cl ×4 at 0.4128 0.5286 0.2713; neighbours 3 Hg at 2.75–2.88 Å
Cl ×4 at 0.1138 0.5141 0.3487; neighbours 1 Hg at 2.34 Å
Cl ×4 at 0.5669 0.2524 0.4822; neighbours 2 Hg at 2.35–3.10 Å
Volume 275.2 Å³ per formula unit, formation energy -215 kcal/mol

---

### HgH4C4N2Cl4
Space group P2_1/c (No. 14), 60 atoms in the conventional cell
Cell: a = 6.816 Å, b = 10.818 Å, c = 15.004 Å, β = 116.86 °
Hg ×4 at 0.9039 0.4569 0.2664; neighbours 2 C at 2.08–2.09 Å, 2 Cl at 2.67–2.90 Å
H ×4 at 0.3054 0.0061 0.5564; neighbours 1 N at 1.06 Å
H ×4 at 0.5473 0.2914 0.6584; neighbours 1 Cl at 1.34 Å
H ×4 at 0.6587 0.7513 0.0588; neighbours 1 N at 1.05 Å
H ×4 at 0.0585 0.6989 0.0831; neighbours 1 Cl at 1.31 Å
C ×4 at 0.3564 0.0214 0.7198; neighbours 1 N at 1.36 Å, 1 C at 1.46 Å
C ×4 at 0.5660 0.0160 0.7152; neighbours 1 N at 1.29 Å, 1 C at 1.46 Å, 1 Hg at 2.09 Å
C ×4 at 0.5741 0.9676 0.0360; neighbours 2 C at 1.30–1.44 Å, 1 N at 1.42 Å
C ×4 at 0.7765 0.9351 0.1218; neighbours 1 N at 1.29 Å, 1 C at 1.44 Å, 1 Hg at 2.08 Å
N ×4 at 0.6196 0.5051 0.8644; neighbours 1 H at 1.06 Å, 2 C at 1.29–1.36 Å
N ×4 at 0.3479 0.3464 0.4304; neighbours 1 H at 1.05 Å, 2 C at 1.29–1.42 Å
Cl ×4 at 0.8044 0.5775 0.0779; neighbours 1 Hg at 2.90 Å
Cl ×4 at 0.7939 0.2255 0.9190; neighbours 1 H at 1.31 Å
Cl ×4 at 0.6621 0.6995 0.3584; neighbours 1 H at 1.34 Å
Cl ×4 at 0.8497 0.2626 0.6771; neighbours 1 Hg at 2.67 Å
Volume 246.7 Å³ per formula unit, formation energy 112 kcal/mol